## Crystal structure (calculated, from a machine-learned potential, ±0.7 kcal/mol per atom)

SrCaI4
Space group Cmmm (No. 65), 12 atoms in the conventional cell
Cell: a = 10.570 Å, b = 10.584 Å, c = 4.757 Å
Sr ×2 at 0.0000 0.0000 0.0000; neighbours 6 I at 3.23–3.25 Å
Ca ×2 at 0.0000 0.5000 0.5000; neighbours 6 I at 3.11–3.13 Å
I ×4 at 0.5000 0.7062 0.5000; neighbours 1 Ca at 3.11 Å, 2 Sr at 3.23 Å
I ×4 at 0.6924 0.0000 0.0000; neighbours 2 Ca at 3.13 Å, 1 Sr at 3.25 Å
Volume 266.1 Å³ per formula unit, formation energy -258 kcal/mol